## Crystal structures (calculated, from a machine-learned potential, ±1.2 kcal/mol per atom)

### NaMg14Ga
Space group Amm2 (No. 38), 32 atoms in the conventional cell
Cell: a = 10.299 Å, b = 6.372 Å, c = 10.997 Å
Na ×2 at 0.5000 0.5000 0.6670; neighbours 10 Mg at 3.15–3.22 Å, 2 Ga at 3.19 Å
Mg ×2 at 0.0000 0.5000 0.6659; neighbours 12 Mg at 3.13–3.20 Å
Mg ×2 at 0.0000 0.0000 0.6677; neighbours 12 Mg at 3.16–3.21 Å
Mg ×4 at 0.5000 0.2549 0.9159; neighbours 8 Mg at 3.11–3.25 Å, 2 Ga at 3.12–3.23 Å, 2 Na at 3.15–3.20 Å
Mg ×4 at 0.0000 0.2474 0.9173; neighbours 12 Mg at 3.12–3.23 Å
Mg ×8 at 0.2514 0.2535 0.0841; neighbours 1 Ga at 3.12 Å, 10 Mg at 3.14–3.23 Å, 1 Na at 3.16 Å
Mg ×4 at 0.2444 0.5000 0.8352; neighbours 11 Mg at 3.12–3.20 Å, 1 Na at 3.22 Å
Mg ×4 at 0.2579 0.0000 0.8324; neighbours 11 Mg at 3.11–3.23 Å, 1 Ga at 3.12 Å
Ga ×2 at 0.5000 0.0000 0.6616; neighbours 10 Mg at 3.12–3.23 Å, 2 Na at 3.19 Å
Volume 360.8 Å³ per formula unit, formation energy 4 kcal/mol

---

### DyNiGa2
Space group Cmcm (No. 63), 16 atoms in the conventional cell
Cell: a = 4.117 Å, b = 9.923 Å, c = 6.602 Å
Dy ×4 at 0.0000 0.4264 0.2500; neighbours 5 Ni at 2.81–3.57 Å, 10 Ga at 2.95–3.24 Å, 4 Dy at 3.61–4.12 Å
Ga ×8 at 0.0000 0.1420 0.4461; neighbours 3 Ni at 2.49–2.52 Å, 2 Ga at 2.59–2.91 Å, 5 Dy at 2.95–3.24 Å
Ni ×4 at 0.5000 0.2093 0.2500; neighbours 6 Ga at 2.49–2.52 Å, 5 Dy at 2.81–3.57 Å
Volume 67.4 Å³ per formula unit, formation energy -67 kcal/mol

---

### NaCoO2
Space group Pmmn (No. 59), 8 atoms in the conventional cell, origin choice 2
Cell: a = 2.822 Å, b = 4.550 Å, c = 6.250 Å
Na ×2 at 0.7500 0.7500 0.8780; neighbours 6 O at 2.30–2.34 Å
Co ×2 at 0.7500 0.7500 0.3783; neighbours 6 O at 1.89–2.29 Å
O ×2 at 0.7500 0.2500 0.4178; neighbours 4 Co at 1.90–2.29 Å, 2 Na at 2.33 Å
O ×2 at 0.7500 0.2500 0.8223; neighbours 2 Co at 1.89 Å, 4 Na at 2.30–2.34 Å
Volume 40.1 Å³ per formula unit, formation energy -133 kcal/mol

---

### Li2CrP2O8
Space group P-3 (No. 147), 13 atoms in the conventional cell
Cell: a = 4.748 Å, c = 7.140 Å
Li ×2 at 0.3333 0.6667 0.1887; neighbours 4 O at 1.81–2.08 Å
Cr ×1 at 0.0000 0.0000 0.5000; neighbours 6 O at 1.90 Å
P ×2 at 0.3333 0.6667 0.7289; neighbours 4 O at 1.47–1.56 Å
O ×6 at 0.0402 0.6939 0.6536; neighbours 1 P at 1.56 Å, 1 Cr at 1.90 Å, 1 Li at 2.08 Å
O ×2 at 0.3333 0.6667 0.9350; neighbours 1 P at 1.47 Å, 1 Li at 1.81 Å
Volume 139.4 Å³ per formula unit, formation energy -717 kcal/mol
Same arrangement of atoms: Li2MoP2O8, Li2WP2O8